# Crystal structures (calculated, ±0.7 kcal/mol per atom)

### Sr4Ca4Co5Fe3O24
Space group P1 (No. 1), 40 atoms in the conventional cell
Cell: a = 7.555 Å, b = 7.573 Å, c = 7.598 Å, α = 90.06 °, β = 90.03 °, γ = 90.00 °
Sr ×1 at 0.2480 0.7500 0.2416; neighbours 12 O at 2.48–2.89 Å
Sr ×1 at 0.7491 0.7504 0.2413; neighbours 12 O at 2.55–2.87 Å
Sr ×1 at 0.7507 0.7518 0.7434; neighbours 12 O at 2.48–3.08 Å
Sr ×1 at 0.2505 0.2496 0.7577; neighbours 12 O at 2.54–2.86 Å
Ca ×1 at 0.2475 0.2472 0.2576; neighbours 12 O at 2.39–3.11 Å
Ca ×1 at 0.7509 0.2492 0.2557; neighbours 12 O at 2.36–2.88 Å
Ca ×1 at 0.2501 0.7502 0.7441; neighbours 12 O at 2.35–2.98 Å
Ca ×1 at 0.7532 0.2501 0.7676; neighbours 12 O at 2.39–2.95 Å
Fe ×1 at 0.0009 0.0022 1.0000; neighbours 6 O at 1.84–1.92 Å
Fe ×1 at 0.4991 0.0021 0.0000; neighbours 6 O at 1.85–1.93 Å
Fe ×1 at 0.0010 0.4977 1.0000; neighbours 6 O at 1.85–1.93 Å
Co ×1 at 0.4992 0.4972 0.0000; neighbours 6 O at 1.78–1.99 Å
Co ×1 at 0.9996 0.0017 0.5006; neighbours 6 O at 1.78–2.02 Å
Co ×1 at 0.4998 0.0020 0.4997; neighbours 6 O at 1.79–2.01 Å
Co ×1 at 0.0002 0.4982 0.5000; neighbours 6 O at 1.78–2.01 Å
Co ×1 at 0.5002 0.4979 0.5003; neighbours 6 O at 1.79–2.04 Å
O ×1 at 0.0248 0.9951 0.2412; neighbours 1 Fe at 1.84 Å, 1 Co at 1.98 Å, 2 Sr at 2.51–2.79 Å, 2 Ca at 2.55–2.83 Å
O ×1 at 0.4788 0.9831 0.2421; neighbours 1 Fe at 1.85 Å, 1 Co at 1.97 Å, 2 Sr at 2.48–2.70 Å, 2 Ca at 2.66–2.88 Å
O ×1 at 0.0264 0.5066 0.2415; neighbours 1 Fe at 1.85 Å, 1 Co at 1.97 Å, 2 Sr at 2.49–2.79 Å, 2 Ca at 2.58–2.85 Å
O ×1 at 0.4796 0.5114 0.2333; neighbours 2 Co at 1.78–2.04 Å, 2 Sr at 2.52–2.72 Å, 2 Ca at 2.67–2.86 Å
O ×1 at 0.9725 0.0199 0.7587; neighbours 1 Fe at 1.85 Å, 1 Co at 1.98 Å, 2 Ca at 2.41–2.93 Å, 2 Sr at 2.64–2.73 Å
O ×1 at 0.5276 0.0288 0.7577; neighbours 1 Fe at 1.87 Å, 1 Co at 1.98 Å, 2 Ca at 2.39–2.98 Å, 2 Sr at 2.68 Å
O ×1 at 0.9703 0.4803 0.7581; neighbours 1 Fe at 1.86 Å, 1 Co at 1.98 Å, 2 Ca at 2.39–2.94 Å, 2 Sr at 2.64–2.74 Å
O ×1 at 0.5248 0.4765 0.7662; neighbours 2 Co at 1.79–2.04 Å, 2 Ca at 2.43–2.94 Å, 2 Sr at 2.69 Å
O ×1 at 0.9716 0.7510 0.9897; neighbours 2 Fe at 1.92–1.93 Å, 3 Sr at 2.51–2.83 Å, 1 Ca at 2.81 Å
O ×1 at 0.5260 0.7583 0.9813; neighbours 1 Fe at 1.86 Å, 1 Co at 1.99 Å, 3 Sr at 2.48–2.89 Å, 1 Ca at 2.76 Å
O ×1 at 0.0380 0.2497 0.0170; neighbours 2 Fe at 1.90 Å, 3 Ca at 2.42–2.87 Å, 1 Sr at 2.54 Å
O ×1 at 0.4617 0.2420 0.0258; neighbours 1 Fe at 1.85 Å, 1 Co at 1.96 Å, 3 Ca at 2.39–2.95 Å, 1 Sr at 2.59 Å
O ×1 at 0.0075 0.7348 0.5136; neighbours 2 Co at 1.80–2.02 Å, 1 Ca at 2.54 Å, 3 Sr at 2.61–2.85 Å
O ×1 at 0.4921 0.7639 0.5196; neighbours 2 Co at 1.81–2.02 Å, 1 Ca at 2.50 Å, 3 Sr at 2.59–2.87 Å
O ×1 at 0.9959 0.2637 0.4845; neighbours 2 Co at 1.78–1.99 Å, 3 Ca at 2.54–2.83 Å, 1 Sr at 2.83 Å
O ×1 at 0.5023 0.2375 0.4763; neighbours 2 Co at 1.79–1.98 Å, 3 Ca at 2.52–2.91 Å, 1 Sr at 2.86 Å
O ×1 at 0.2488 0.9670 0.9664; neighbours 2 Fe at 1.91–1.93 Å, 2 Ca at 2.35–3.06 Å, 2 Sr at 2.66 Å
O ×1 at 0.7512 0.0374 0.0269; neighbours 2 Fe at 1.92–1.93 Å, 2 Ca at 2.36–2.55 Å, 2 Sr at 2.72–3.05 Å
O ×1 at 0.2434 0.5339 0.9656; neighbours 1 Fe at 1.87 Å, 1 Co at 1.97 Å, 2 Ca at 2.35–3.11 Å, 2 Sr at 2.66 Å
O ×1 at 0.7569 0.4621 0.0283; neighbours 1 Fe at 1.88 Å, 1 Co at 1.98 Å, 2 Ca at 2.36–2.55 Å, 2 Sr at 2.72–3.08 Å
O ×1 at 0.2350 0.0040 0.5204; neighbours 2 Co at 1.78–2.01 Å, 2 Ca at 2.57–2.72 Å, 2 Sr at 2.59–2.86 Å
O ×1 at 0.7646 0.9978 0.4779; neighbours 2 Co at 1.78–2.01 Å, 2 Ca at 2.55–2.91 Å, 2 Sr at 2.60–2.75 Å
O ×1 at 0.2647 0.4956 0.5192; neighbours 2 Co at 1.79–2.00 Å, 2 Ca at 2.58–2.74 Å, 2 Sr at 2.60–2.86 Å
O ×1 at 0.7355 0.5020 0.4788; neighbours 2 Co at 1.79–2.01 Å, 2 Ca at 2.56–2.91 Å, 2 Sr at 2.61–2.76 Å
Volume 434.7 Å³ per formula unit, formation energy -1865 kcal/mol

### Sr6Ca2Co3Fe5O20
Space group P1 (No. 1), 144 atoms in the conventional cell
Cell: a = 10.778 Å, b = 11.129 Å, c = 17.348 Å, α = 108.57 °, β = 107.96 °, γ = 90.24 °
Sr: neighbours 9 O at 2.39–3.30 Å
Ca: neighbours 8 O at 2.32–3.11 Å
Fe: neighbours 4 to 6 O at 1.83–2.34 Å
Co: neighbours 6 O at 1.85–2.39 Å
O: neighbours 0 to 2 Fe at 1.83–2.34 Å, 0 to 4 Sr at 2.39–3.30 Å, 0 to 2 Co at 1.85–2.39 Å, 0 to 4 Ca at 2.32–3.11 Å
Volume 466.1 Å³ per formula unit, formation energy -1919 kcal/mol

### Sr2Ca6Co5Fe3O20
Space group P1 (No. 1), 144 atoms in the conventional cell
Cell: a = 10.599 Å, b = 11.022 Å, c = 16.979 Å, α = 108.87 °, β = 108.13 °, γ = 90.05 °
Sr: neighbours 9 O at 2.40–3.24 Å
Ca: neighbours 8 O at 2.28–2.99 Å
Fe: neighbours 4 O at 1.83–1.93 Å
Co: neighbours 4 to 6 O at 1.78–2.26 Å
O: neighbours 0 to 2 Co at 1.78–2.26 Å, 0 to 4 Ca at 2.28–2.99 Å, 0 to 3 Sr at 2.40–3.24 Å, 0 to 2 Fe at 1.83–1.93 Å
Volume 443.1 Å³ per formula unit, formation energy -1862 kcal/mol

### Sr6Ca2CoFe7O20
Space group P1 (No. 1), 144 atoms in the conventional cell
Cell: a = 10.877 Å, b = 11.215 Å, c = 17.236 Å, α = 108.97 °, β = 108.25 °, γ = 90.07 °
Sr: neighbours 9 O at 2.41–3.38 Å
Ca: neighbours 7 to 8 O at 2.31–3.13 Å
Fe: neighbours 4 to 6 O at 1.81–2.29 Å
Co: neighbours 6 O at 1.90–2.33 Å
O: neighbours 0 to 2 Fe at 1.81–2.29 Å, 0 to 4 Sr at 2.41–3.38 Å, 0 to 2 Co at 1.90–2.33 Å, 0 to 4 Ca at 2.31–3.13 Å
Volume 468.9 Å³ per formula unit, formation energy -1992 kcal/mol

### Sr3Ca5Co3Fe5O24
Space group P1 (No. 1), 40 atoms in the conventional cell
Cell: a = 7.507 Å, b = 7.510 Å, c = 7.588 Å, α = 90.20 °, β = 90.01 °, γ = 90.04 °
Sr ×1 at 0.2498 0.2433 0.2447; neighbours 12 O at 2.47–2.96 Å
Sr ×1 at 0.2486 0.2434 0.7399; neighbours 12 O at 2.47–3.06 Å
Sr ×1 at 0.7500 0.2598 0.7513; neighbours 12 O at 2.45–3.04 Å
Ca ×1 at 0.2502 0.7341 0.2457; neighbours 12 O at 2.38–3.10 Å
Ca ×1 at 0.2488 0.7405 0.7372; neighbours 12 O at 2.38–3.11 Å
Ca ×1 at 0.7519 0.2636 0.2570; neighbours 12 O at 2.38–3.05 Å
Ca ×1 at 0.7520 0.7630 0.2637; neighbours 12 O at 2.39–2.96 Å
Ca ×1 at 0.7492 0.7584 0.7671; neighbours 12 O at 2.39–3.06 Å
Fe ×1 at 0.9987 0.9975 0.0020; neighbours 6 O at 1.88–1.91 Å
Fe ×1 at 0.9990 0.9969 0.4991; neighbours 6 O at 1.84–1.96 Å
Fe ×1 at 0.9989 0.5026 0.0010; neighbours 6 O at 1.88–1.93 Å
Fe ×1 at 0.5011 0.9976 0.0018; neighbours 6 O at 1.85–1.92 Å
Fe ×1 at 0.5011 0.5026 0.0012; neighbours 6 O at 1.84–1.92 Å
Co ×1 at 0.9986 0.5032 0.4983; neighbours 6 O at 1.88–1.93 Å
Co ×1 at 0.5012 0.9977 0.4978; neighbours 6 O at 1.78–2.02 Å
Co ×1 at 0.5014 0.5038 0.4986; neighbours 6 O at 1.85–2.02 Å
O ×1 at 0.2488 0.9695 0.0368; neighbours 2 Fe at 1.91–1.92 Å, 2 Ca at 2.38–2.85 Å, 2 Sr at 2.59–3.06 Å
O ×1 at 0.2420 0.0111 0.4744; neighbours 1 Fe at 1.84 Å, 1 Co at 1.96 Å, 2 Sr at 2.47–2.66 Å, 2 Ca at 2.70–2.85 Å
O ×1 at 0.2500 0.5345 0.9834; neighbours 2 Fe at 1.90 Å, 2 Ca at 2.43–2.49 Å, 2 Sr at 2.86–2.96 Å
O ×1 at 0.2531 0.4931 0.5135; neighbours 2 Co at 1.87–1.92 Å, 2 Ca at 2.51–2.73 Å, 2 Sr at 2.55–2.77 Å
O ×1 at 0.7511 0.0166 0.9661; neighbours 2 Fe at 1.88–1.90 Å, 1 Sr at 2.45 Å, 3 Ca at 2.45–2.96 Å
O ×1 at 0.7571 0.9700 0.5329; neighbours 1 Fe at 1.85 Å, 1 Co at 1.95 Å, 3 Ca at 2.39–3.05 Å, 1 Sr at 2.73 Å
O ×1 at 0.7498 0.4716 0.0188; neighbours 2 Fe at 1.89 Å, 3 Ca at 2.39–2.88 Å, 1 Sr at 2.58 Å
O ×1 at 0.7475 0.5166 0.4813; neighbours 2 Co at 1.85–1.89 Å, 3 Ca at 2.48–2.82 Å, 1 Sr at 2.82 Å
O ×1 at 0.0225 0.2479 0.9792; neighbours 2 Fe at 1.90–1.93 Å, 3 Sr at 2.49–2.68 Å, 1 Ca at 2.93 Å
O ×1 at 0.9820 0.2492 0.5156; neighbours 1 Fe at 1.90 Å, 1 Co at 1.92 Å, 3 Sr at 2.50–2.88 Å, 1 Ca at 2.62 Å
O ×1 at 0.9675 0.7514 0.0293; neighbours 2 Fe at 1.88–1.90 Å, 4 Ca at 2.41–3.06 Å
O ×1 at 0.0214 0.7500 0.4663; neighbours 1 Co at 1.88 Å, 1 Fe at 1.88 Å, 4 Ca at 2.40–3.06 Å
O ×1 at 0.4762 0.2496 0.9752; neighbours 2 Fe at 1.91 Å, 3 Sr at 2.47–2.67 Å, 1 Ca at 2.98 Å
O ×1 at 0.5146 0.2358 0.5155; neighbours 2 Co at 1.80–2.02 Å, 3 Sr at 2.52–2.86 Å, 1 Ca at 2.66 Å
O ×1 at 0.5329 0.7503 0.0351; neighbours 2 Fe at 1.89 Å, 4 Ca at 2.39–3.11 Å
O ×1 at 0.4831 0.7633 0.4699; neighbours 2 Co at 1.78–1.97 Å, 4 Ca at 2.45–3.01 Å
O ×1 at 0.9606 0.0247 0.2476; neighbours 2 Fe at 1.90–1.94 Å, 3 Ca at 2.38–3.08 Å, 1 Sr at 2.72 Å
O ×1 at 0.0295 0.9691 0.7539; neighbours 2 Fe at 1.91–1.96 Å, 2 Ca at 2.38–2.63 Å, 2 Sr at 2.64–3.03 Å
O ×1 at 0.0151 0.4803 0.2469; neighbours 1 Fe at 1.88 Å, 1 Co at 1.92 Å, 1 Sr at 2.51 Å, 3 Ca at 2.56–2.90 Å
O ×1 at 0.9819 0.5312 0.7511; neighbours 1 Fe at 1.91 Å, 1 Co at 1.93 Å, 2 Ca at 2.45–2.55 Å, 2 Sr at 2.68–2.95 Å
O ×1 at 0.5394 0.0284 0.2406; neighbours 1 Fe at 1.85 Å, 1 Co at 1.99 Å, 3 Ca at 2.38–3.10 Å, 1 Sr at 2.71 Å
O ×1 at 0.4707 0.9663 0.7605; neighbours 1 Fe at 1.86 Å, 1 Co at 2.02 Å, 2 Ca at 2.38–2.61 Å, 2 Sr at 2.67–3.04 Å
O ×1 at 0.4847 0.4791 0.2413; neighbours 1 Fe at 1.84 Å, 1 Co at 1.96 Å, 1 Sr at 2.50 Å, 3 Ca at 2.58–2.93 Å
O ×1 at 0.5181 0.5323 0.7584; neighbours 1 Fe at 1.86 Å, 1 Co at 1.99 Å, 2 Ca at 2.43–2.56 Å, 2 Sr at 2.69–2.97 Å
Volume 427.8 Å³ per formula unit, formation energy -1940 kcal/mol

### Sr5Ca3CoFe7O24
Space group Cm (No. 8), 80 atoms in the conventional cell
Cell: a = 10.718 Å, b = 10.721 Å, c = 7.575 Å, β = 90.01 °
Sr ×4 at 0.0000 0.7492 0.7492; neighbours 12 O at 2.67–2.72 Å
Sr ×2 at 0.2491 0.5000 0.7491; neighbours 12 O at 2.67–2.71 Å
Sr ×2 at 0.7508 0.5000 0.7491; neighbours 12 O at 2.68–2.72 Å
Sr ×2 at 0.7508 0.5000 0.2508; neighbours 12 O at 2.66–2.71 Å
Ca ×4 at 0.0000 0.7483 0.2517; neighbours 12 O at 2.62–2.70 Å
Ca ×2 at 0.2484 0.5000 0.2516; neighbours 12 O at 2.63–2.68 Å
Fe ×4 at 0.2500 0.2508 0.0023; neighbours 6 O at 1.87–1.91 Å
Fe ×2 at 0.0007 0.5000 0.0023; neighbours 6 O at 1.87–1.91 Å
Fe ×4 at 0.2500 0.2507 0.4979; neighbours 6 O at 1.88–1.92 Å
Fe ×2 at 0.4993 0.5000 0.0022; neighbours 6 O at 1.88–1.91 Å
Fe ×2 at 0.4992 0.5000 0.4976; neighbours 6 O at 1.87–1.91 Å
Co ×2 at 0.0006 0.5000 0.4982; neighbours 6 O at 1.89–1.92 Å
O ×4 at 0.3745 0.3753 0.0052; neighbours 2 Fe at 1.89 Å, 2 Ca at 2.66 Å, 2 Sr at 2.71 Å
O ×4 at 0.1259 0.6250 0.0054; neighbours 2 Fe at 1.88 Å, 2 Ca at 2.65 Å, 2 Sr at 2.70 Å
O ×4 at 0.3750 0.3759 0.4943; neighbours 2 Fe at 1.88 Å, 2 Ca at 2.64 Å, 2 Sr at 2.70 Å
O ×4 at 0.1259 0.6252 0.4939; neighbours 1 Fe at 1.88 Å, 1 Co at 1.90 Å, 2 Ca at 2.63 Å, 2 Sr at 2.70 Å
O ×4 at 0.1240 0.1264 0.0036; neighbours 2 Fe at 1.90 Å, 1 Ca at 2.66 Å, 3 Sr at 2.68–2.72 Å
O ×4 at 0.8759 0.3732 0.0042; neighbours 2 Fe at 1.89 Å, 1 Ca at 2.64 Å, 3 Sr at 2.67–2.72 Å
O ×4 at 0.1233 0.1258 0.4961; neighbours 2 Fe at 1.89 Å, 1 Ca at 2.64 Å, 3 Sr at 2.67–2.71 Å
O ×4 at 0.8759 0.3728 0.4956; neighbours 1 Fe at 1.89 Å, 1 Co at 1.91 Å, 1 Ca at 2.62 Å, 3 Sr at 2.66–2.71 Å
O ×4 at 0.2500 0.2506 0.7508; neighbours 2 Fe at 1.91 Å, 4 Sr at 2.67 Å
O ×2 at 0.0004 0.5000 0.7514; neighbours 1 Fe at 1.90 Å, 1 Co at 1.92 Å, 4 Sr at 2.67 Å
O ×4 at 0.2499 0.2522 0.2491; neighbours 2 Fe at 1.87–1.89 Å, 3 Ca at 2.66–2.68 Å, 1 Sr at 2.70 Å
O ×2 at 0.0027 0.5000 0.2491; neighbours 1 Fe at 1.87 Å, 1 Co at 1.89 Å, 3 Ca at 2.63–2.66 Å, 1 Sr at 2.70 Å
O ×2 at 0.4994 0.5000 0.7496; neighbours 2 Fe at 1.91 Å, 4 Sr at 2.68 Å
O ×2 at 0.4980 0.5000 0.2502; neighbours 2 Fe at 1.87 Å, 3 Ca at 2.68–2.70 Å, 1 Sr at 2.71 Å
Volume 435.2 Å³ per formula unit, formation energy -2019 kcal/mol